Crystal structures (calculated, ±1.2 kcal/mol per atom)

ZnTl3
Space group Fm-3m (No. 225), 16 atoms in the conventional cell
Cell: a = 7.374 Å
Tl ×4 at 0.0000 0.0000 0.0000; neighbours 8 Tl at 3.19 Å
Tl ×8 at 0.7500 0.7500 0.7500; neighbours 4 Zn at 3.19 Å, 4 Tl at 3.19 Å
Zn ×4 at 0.0000 0.0000 0.5000; neighbours 8 Tl at 3.19 Å
Volume 100.2 Å³ per formula unit, formation energy 13 kcal/mol
Same arrangement of atoms: AuBi3, Sn3S, Sn3Se, Mg3Bi

K2AuBi
Space group Cmcm (No. 63), 16 atoms in the conventional cell
Cell: a = 10.499 Å, b = 7.883 Å, c = 6.493 Å
K ×8 at 0.8282 0.3274 0.7500; neighbours 4 Au at 3.54–4.05 Å, 4 Bi at 3.55–3.73 Å, 7 K at 3.61–4.27 Å
Bi ×4 at 0.0000 0.7211 0.7500; neighbours 2 Au at 2.73 Å, 8 K at 3.55–3.73 Å
Au ×4 at 0.0000 0.0000 0.5000; neighbours 2 Bi at 2.73 Å, 2 Au at 3.25 Å, 8 K at 3.54–4.05 Å
Volume 134.4 Å³ per formula unit, formation energy -38 kcal/mol

Cs3BO3
Space group Pbam (No. 55), 56 atoms in the conventional cell
Cell: a = 10.875 Å, b = 10.934 Å, c = 10.338 Å
Cs ×8 at 0.7542 0.7556 0.2492; neighbours 6 O at 3.04–3.16 Å
Cs ×4 at 0.6704 0.9862 0.5000; neighbours 6 O at 2.80–3.87 Å
Cs ×4 at 0.5173 0.6703 0.0000; neighbours 6 O at 2.78–3.86 Å
Cs ×4 at 0.5000 0.5000 0.3148; neighbours 6 O at 2.93–3.38 Å
Cs ×4 at 0.5000 0.0000 0.1846; neighbours 6 O at 2.94–3.36 Å
B ×4 at 0.7556 0.9675 0.0000; neighbours 3 O at 1.39 Å
B ×4 at 0.9673 0.7447 0.5000; neighbours 3 O at 1.39 Å
O ×8 at 0.6981 0.5103 0.1176; neighbours 1 B at 1.40 Å, 6 Cs at 2.90–3.36 Å
O ×4 at 0.6653 0.8777 0.0000; neighbours 1 B at 1.39 Å, 6 Cs at 2.78–3.86 Å
O ×4 at 0.8791 0.8365 0.5000; neighbours 1 B at 1.39 Å, 6 Cs at 2.80–3.87 Å
O ×8 at 0.5093 0.8028 0.3825; neighbours 1 B at 1.40 Å, 6 Cs at 2.93–3.38 Å
Volume 153.7 Å³ per formula unit, formation energy -346 kcal/mol

VCoNiPd
Space group R3m (No. 160), 12 atoms in the conventional cell
Cell: a = 2.623 Å, c = 25.135 Å
V ×3 at 0.0000 0.0000 0.2526; neighbours 3 Co at 2.57 Å, 6 V at 2.62 Å, 3 Pd at 2.65 Å
Co ×3 at 0.0000 0.0000 0.0021; neighbours 3 Ni at 2.46 Å, 3 V at 2.57 Å, 6 Co at 2.62 Å
Ni ×3 at 0.6667 0.3333 0.0795; neighbours 3 Co at 2.46 Å, 6 Ni at 2.62 Å, 3 Pd at 2.65 Å
Pd ×3 at 0.3333 0.6667 0.1659; neighbours 6 Pd at 2.62 Å, 3 Ni at 2.65 Å, 3 V at 2.65 Å
Volume 49.9 Å³ per formula unit, formation energy 1 kcal/mol

CaBe3Ti2Si3O12
Space group P2_1/c (No. 14), 84 atoms in the conventional cell
Cell: a = 8.073 Å, b = 7.636 Å, c = 16.116 Å, β = 119.98 °
Ca ×4 at 0.5024 0.0047 0.2501; neighbours 12 O at 2.43–3.07 Å
Ti ×4 at 0.8387 0.0462 0.0890; neighbours 6 O at 2.18–2.32 Å
Ti ×4 at 0.1701 0.9486 0.4251; neighbours 6 O at 2.16–2.28 Å
Be ×4 at 0.8424 0.6542 0.7627; neighbours 4 O at 1.61–1.64 Å
Be ×4 at 0.4753 0.8418 0.4086; neighbours 4 O at 1.61–1.64 Å
Be ×4 at 0.8155 0.3435 0.4203; neighbours 4 O at 1.61–1.64 Å
Si ×4 at 0.8439 0.2669 0.7659; neighbours 4 O at 1.62–1.64 Å
Si ×4 at 0.8109 0.7722 0.9222; neighbours 4 O at 1.62–1.63 Å
Si ×4 at 0.4664 0.2690 0.9063; neighbours 4 O at 1.62–1.64 Å
O ×4 at 0.2933 0.3693 0.0435; neighbours 1 Si at 1.63 Å, 1 Be at 1.64 Å, 1 Ti at 2.16 Å, 1 Ca at 3.06 Å
O ×4 at 0.8882 0.4605 0.8131; neighbours 1 Si at 1.62 Å, 1 Be at 1.64 Å, 1 Ti at 2.19 Å, 1 Ca at 2.76 Å
O ×4 at 0.7581 0.9650 0.9438; neighbours 1 Si at 1.62 Å, 1 Be at 1.63 Å, 1 Ti at 2.18 Å, 1 Ca at 2.77 Å
O ×4 at 0.3749 0.4641 0.8836; neighbours 1 Si at 1.62 Å, 1 Be at 1.64 Å, 1 Ti at 2.17 Å, 1 Ca at 2.82 Å
O ×4 at 0.2930 0.3707 0.3522; neighbours 1 Be at 1.62 Å, 1 Si at 1.62 Å, 1 Ti at 2.20 Å, 1 Ca at 3.04 Å
O ×4 at 0.4071 0.7436 0.4773; neighbours 1 Si at 1.64 Å, 1 Be at 1.64 Å, 2 Ti at 2.28 Å
O ×4 at 0.0879 0.8735 0.1471; neighbours 1 Si at 1.63 Å, 1 Be at 1.64 Å, 1 Ti at 2.19 Å, 1 Ca at 3.07 Å
O ×4 at 0.3853 0.7526 0.8061; neighbours 1 Be at 1.61 Å, 1 Si at 1.62 Å, 2 Ca at 2.43–2.53 Å
O ×4 at 0.7299 0.7541 0.8080; neighbours 1 Be at 1.61 Å, 1 Si at 1.62 Å, 2 Ca at 2.46–2.54 Å
O ×4 at 0.6131 0.2565 0.8650; neighbours 1 Be at 1.61 Å, 1 Si at 1.63 Å, 2 Ca at 2.43–2.56 Å
O ×4 at 0.0534 0.7403 0.7989; neighbours 1 Be at 1.64 Å, 1 Si at 1.64 Å, 2 Ti at 2.26–2.28 Å
O ×4 at 0.0433 0.7511 0.9759; neighbours 1 Si at 1.63 Å, 1 Be at 1.64 Å, 2 Ti at 2.21–2.32 Å
Volume 215.1 Å³ per formula unit, formation energy -1485 kcal/mol

LiH2O2
Space group C2/m (No. 12), 10 atoms in the conventional cell
Cell: a = 4.886 Å, b = 3.464 Å, c = 4.777 Å, β = 95.33 °
Li ×2 at 0.5000 0.5000 0.5000; neighbours 6 O at 2.04–2.12 Å
H ×4 at 0.5882 0.0000 0.8006; neighbours 1 O at 0.97 Å
O ×4 at 0.9088 0.5000 0.6953; neighbours 1 H at 0.97 Å, 3 Li at 2.04–2.12 Å
Volume 40.2 Å³ per formula unit, formation energy -120 kcal/mol

Ba7CN6
Space group Pbcn (No. 60), 56 atoms in the conventional cell
Cell: a = 11.931 Å, b = 6.899 Å, c = 13.681 Å
Ba ×8 at 0.0472 0.2513 0.9888; neighbours 6 N at 2.69–3.63 Å
Ba ×8 at 0.2136 0.3585 0.6226; neighbours 4 N at 2.60–2.91 Å
Ba ×8 at 0.2949 0.1238 0.8529; neighbours 6 N at 2.70–3.36 Å
Ba ×4 at 0.0000 0.9584 0.7500; neighbours 4 N at 2.63–3.08 Å
C ×4 at 0.0000 0.4207 0.7500; neighbours 4 N at 1.55 Å
N ×8 at 0.0996 0.2909 0.7859; neighbours 1 C at 1.57 Å, 5 Ba at 2.63–2.86 Å
N ×8 at 0.1601 0.1054 0.4897; neighbours 7 Ba at 2.60–3.63 Å
N ×8 at 0.4675 0.0518 0.6623; neighbours 1 C at 1.55 Å, 6 Ba at 2.60–3.36 Å
Volume 281.5 Å³ per formula unit, formation energy -103 kcal/mol

MgV5O12
Space group P1 (No. 1), 18 atoms in the conventional cell
Cell: a = 4.915 Å, b = 5.014 Å, c = 8.879 Å, α = 95.17 °, β = 90.87 °, γ = 112.66 °
Mg ×1 at 0.7286 0.9522 0.0519; neighbours 5 O at 1.96–2.07 Å
V ×1 at 0.9363 0.0731 0.7308; neighbours 6 O at 1.70–2.12 Å, 1 V at 2.84 Å
V ×1 at 0.0255 0.5608 0.0134; neighbours 6 O at 1.67–2.04 Å
V ×1 at 0.5140 0.9435 0.4847; neighbours 6 O at 1.64–2.18 Å, 2 V at 2.78–2.84 Å
V ×1 at 0.5757 0.4382 0.7624; neighbours 6 O at 1.75–2.12 Å
V ×1 at 0.4052 0.4889 0.2586; neighbours 6 O at 1.62–2.47 Å, 1 V at 2.78 Å
O ×1 at 0.0840 0.2858 0.1422; neighbours 2 V at 1.77–1.97 Å, 1 Mg at 1.99 Å
O ×1 at 0.7338 0.9025 0.3549; neighbours 2 V at 1.64–2.17 Å
O ×1 at 0.7802 0.2918 0.6153; neighbours 3 V at 1.92–1.98 Å
O ×1 at 0.7186 0.2106 0.8898; neighbours 3 V at 1.98–2.03 Å, 1 Mg at 2.03 Å
O ×1 at 0.6936 0.5662 0.1276; neighbours 2 V at 1.80–1.94 Å, 1 Mg at 2.05 Å
O ×1 at 0.4462 0.2558 0.3625; neighbours 2 V at 1.62–2.11 Å
O ×1 at 0.6082 0.7550 0.6341; neighbours 3 V at 1.85–2.00 Å
O ×1 at 0.2651 0.4384 0.8557; neighbours 3 V at 1.75–2.12 Å
O ×1 at 0.3147 0.8323 0.1022; neighbours 2 V at 1.67–2.47 Å, 1 Mg at 1.96 Å
O ×1 at 0.2073 0.6617 0.4029; neighbours 2 V at 1.71–1.96 Å
O ×1 at 0.2393 0.0798 0.6383; neighbours 3 V at 1.70–2.18 Å
O ×1 at 0.8825 0.7669 0.8725; neighbours 3 V at 1.92–2.01 Å, 1 Mg at 2.07 Å
Volume 200.8 Å³ per formula unit, formation energy -1011 kcal/mol